Polymorphs of C2NSeClO2 (computed, machine-learned potential, ±5 kJ/mol)

a) P2_1/c, 128.4 Å³ per formula unit, energy above the lowest 0.0 kJ/mol
   C: 0 to 1 O at 1.19 Å, 1 C at 1.46 Å, 0 to 1 Se at 2.05 Å, 0 to 1 N at 1.16 Å
   Se: 1 O at 1.63 Å, 1 C at 2.05 Å, 1 Cl at 2.18 Å
   N: 1 C at 1.16 Å
   Cl: 1 Se at 2.18 Å
   O: 0 to 1 C at 1.19 Å, 0 to 1 Se at 1.63 Å

b) P-1, 128.6 Å³ per formula unit, energy above the lowest 0.0 kJ/mol
   C: 0 to 1 O at 1.19 Å, 1 C at 1.46 Å, 0 to 1 Se at 2.05 Å, 0 to 1 N at 1.16 Å
   Se: 1 O at 1.63 Å, 1 C at 2.05 Å, 1 Cl at 2.18 Å
   N: 1 C at 1.16 Å
   Cl: 1 Se at 2.18 Å
   O: 0 to 1 C at 1.19 Å, 0 to 1 Se at 1.63 Å

* * *

Polymorphs of N2Se2SCl2 (±1.1 kcal/mol)

A) Pbca, 152.6 Å³ per formula unit, relative energy 0.1 kcal/mol; a = 7.135 Å, b = 16.437 Å, c = 10.411 Å
   Se (0.708, 0.430, 0.645): 1 N at 1.79 Å, 1 Se at 2.39 Å
   Se (0.861, 0.103, 0.948): 1 N at 1.79 Å, 2 Cl at 2.36–2.59 Å, 1 Se at 2.39 Å
   S (0.781, 0.242, 0.109): 2 N at 1.54–1.58 Å
   N (0.376, 0.209, 0.518): 1 S at 1.58 Å, 1 Se at 1.79 Å
   N (0.193, 0.325, 0.807): 1 S at 1.54 Å, 1 Se at 1.79 Å
   Cl (0.308, 0.574, 0.039): 1 Se at 2.59 Å
   Cl (0.910, 0.886, 0.318): 1 Se at 2.36 Å
B) Pbca, 151.3 Å³ per formula unit, relative energy 0.0 kcal/mol; a = 7.584 Å, b = 19.702 Å, c = 8.099 Å
   Se (0.423, 0.906, 0.088): 1 N at 1.80 Å, 1 Cl at 2.26 Å, 1 Se at 2.41 Å
   Se (0.695, 0.297, 0.492): 1 N at 1.80 Å, 1 Se at 2.41 Å
   S (0.563, 0.119, 0.263): 2 N at 1.54–1.57 Å
   N (0.507, 0.429, 0.617): 1 S at 1.57 Å, 1 Se at 1.80 Å
   N (0.155, 0.315, 0.793): 1 S at 1.54 Å, 1 Se at 1.80 Å
   Cl (0.260, 0.158, 0.874): no near neighbours
   Cl (0.332, 0.465, 0.070): 1 Se at 2.26 Å

* * *

ASeClO3, A = Sm, Eu, Gd, Tb, Dy, Ho, Er, Tm and Lu, space group Pnma (No. 62) (±0.03 eV per atom)

| compound | a (Å) | b (Å) | c (Å) | volume per formula unit (Å³) | A–O distance (Å) | formation energy from the elements (eV per formula unit) |
| --- | --- | --- | --- | --- | --- | --- |
| SmSeClO3 | 7.236 | 7.071 | 8.954 | 114.5 | 2.26 | -13.52 |
| EuSeClO3 | 7.245 | 7.036 | 8.913 | 113.6 | 2.25 | -12.62 |
| GdSeClO3 | 7.213 | 7.007 | 8.875 | 112.1 | 2.24 | -13.56 |
| TbSeClO3 | 7.187 | 6.968 | 8.839 | 110.7 | 2.22 | -13.64 |
| DySeClO3 | 7.191 | 6.942 | 8.788 | 109.7 | 2.21 | -13.73 |
| HoSeClO3 | 7.170 | 6.915 | 8.749 | 108.5 | 2.20 | -13.78 |
| ErSeClO3 | 7.158 | 6.894 | 8.717 | 107.5 | 2.18 | -13.83 |
| TmSeClO3 | 7.142 | 6.858 | 8.689 | 106.4 | 2.17 | -13.79 |
| LuSeClO3 | 7.112 | 6.802 | 8.633 | 104.4 | 2.15 | -13.71 |